# Bond lengths by coordination number (computed)

| bond | neighbours | average length, median (Å) | average length, middle 80% (Å) | crystals | example |
| --- | --- | --- | --- | --- | --- |
| Cs(I)–O | 4 | 3.00 | 2.98–3.02 | 10 | Cs5YO4 |
| Cs(I)–O | 5 | 3.03 | 3.00–3.09 | 6 | Cs3GaO3 |
| Cs(I)–O | 6 | 3.08 | 3.04–3.32 | 5 | CsGdO2 |
| Cs(I)–O | 12 | 3.41 | 3.22–3.73 | 8 | CsAlO2 |

* * *

bond	neighbours	average length, median (Å)	average length, middle 80% (Å)	crystals	example
Cu(I)–Cl	4	2.36	2.34–2.43	13	Cs3Cu2Cl5
Cu(I)–Cl	6	2.51	2.49–2.57	21	Cs2CuYCl6

* * *

| bond | neighbours | average length, median (Å) | average length, middle 80% (Å) | crystals | example |
| --- | --- | --- | --- | --- | --- |
| Cu–I | 3 | 2.53 | 2.52–2.54 | 4 | CuPb2I3O2 |
| Cu–I | 4 | 2.62 | 2.58–2.66 | 34 | RbCu2I3 |
| Cu–I | 6 | 2.83 | 2.80–2.85 | 22 | Rb2CuYI6 |

* * *

bond: Cu(I)–Br, Cu(I)–Br
neighbours: 4, 6
average length, median (Å): 2.49, 2.64
average length, middle 80% (Å): 2.45–2.50, 2.63–2.68
crystals: 10, 7
example: Rb2CuBr3, K2CuYBr6

* * *

bond   neighbours  average length, median (Å)  average length, middle 80% (Å)  crystals  example
Mo–Br  6           2.58                        2.54–2.60                       16        K2AgMoBr6

* * *

bond  neighbours  average length, median (Å)  average length, middle 80% (Å)  crystals  example
Mo–I  6           2.78                        2.77–2.80                       15        K2NaMoI6